# Crystal structures (computed, ±0.05 eV/atom)

### Ca3SbAs
Space group Pm (No. 6), 5 atoms in the conventional cell
Cell: a = 4.766 Å, b = 5.228 Å, c = 7.182 Å, β = 90.63 °
Ca ×1 at 0.5024 0.0000 0.4152; neighbours 2 As at 2.95 Å, 2 Sb at 3.09 Å, 6 Ca at 3.56–3.60 Å
Ca ×1 at 0.4940 0.0000 0.9140; neighbours 2 As at 3.02 Å, 2 Sb at 3.26 Å, 2 Ca at 3.58–3.60 Å
Ca ×1 at 0.0006 0.5000 0.3548; neighbours 2 As at 2.92 Å, 2 Sb at 3.16 Å, 4 Ca at 3.56 Å
Sb ×1 at 0.5048 0.5000 0.6439; neighbours 6 Ca at 3.09–3.26 Å
As ×1 at 0.9982 0.0000 0.1721; neighbours 6 Ca at 2.92–3.02 Å
Volume 178.9 Å³ per formula unit, formation energy −1.024 eV/atom

### Ca3SbAs
Space group Pm-3m (No. 221), 5 atoms in the conventional cell
Cell: a = 5.460 Å
Ca ×3 at 0.5000 0.0000 0.0000; neighbours 2 As at 2.73 Å, 4 Sb at 3.86 Å, 8 Ca at 3.86 Å
Sb ×1 at 0.5000 0.5000 0.5000; neighbours 12 Ca at 3.86 Å
As ×1 at 0.0000 0.0000 0.0000; neighbours 6 Ca at 2.73 Å
Volume 162.8 Å³ per formula unit, formation energy −1.009 eV/atom

### Ca3Si2As4
Space group P2_1/c (No. 14), 36 atoms in the conventional cell
Cell: a = 7.244 Å, b = 17.614 Å, c = 7.111 Å, β = 111.67 °
Ca ×4 at 0.7560 0.9397 0.5123; neighbours 6 As at 2.97–3.13 Å, 2 Si at 3.37–3.52 Å, 8 Ca at 3.90–4.28 Å
Ca ×4 at 0.2387 0.9409 0.9961; neighbours 6 As at 2.97–3.07 Å, 1 Si at 3.49 Å, 8 Ca at 3.90–4.30 Å
Ca ×4 at 0.7177 0.8158 0.0137; neighbours 6 As at 2.93–3.10 Å, 1 Si at 3.50 Å, 6 Ca at 4.07–4.30 Å
Si ×4 at 0.1842 0.7406 0.0796; neighbours 1 Si at 2.32 Å, 3 As at 2.36–2.39 Å, 1 Ca at 3.50 Å
Si ×4 at 0.7126 0.3702 0.0292; neighbours 1 Si at 2.32 Å, 3 As at 2.32–2.40 Å, 3 Ca at 3.37–3.52 Å
As ×4 at 0.9952 0.8034 0.7708; neighbours 2 Si at 2.39 Å, 4 Ca at 3.01–3.13 Å
As ×4 at 0.4623 0.6869 0.7780; neighbours 2 Si at 2.36–2.40 Å, 4 Ca at 3.02–3.11 Å
As ×4 at 0.4928 0.9385 0.7490; neighbours 1 Si at 2.32 Å, 5 Ca at 2.93–3.00 Å
As ×4 at 0.0005 0.9315 0.2566; neighbours 1 Si at 2.34 Å, 5 Ca at 2.95–3.00 Å
Volume 210.8 Å³ per formula unit, formation energy −0.936 eV/atom

### Ca11Si9As16
Space group P1 (No. 1), 36 atoms in the conventional cell
Cell: a = 7.084 Å, b = 7.226 Å, c = 17.517 Å, α = 89.76 °, β = 89.78 °, γ = 68.47 °
Ca ×1 at 0.9954 0.2648 0.4391; neighbours 6 As at 2.93–3.04 Å, 2 Si at 3.40–3.55 Å, 7 Ca at 3.86–4.31 Å
Ca ×1 at 0.5047 0.7348 0.9418; neighbours 6 As at 2.95–3.08 Å, 1 Si at 3.48 Å, 8 Ca at 3.89–4.31 Å
Ca ×1 at 0.0076 0.7370 0.5580; neighbours 6 As at 2.94–3.07 Å, 1 Si at 3.49 Å, 8 Ca at 3.88–4.39 Å
Ca ×1 at 0.4951 0.2580 0.0616; neighbours 6 As at 2.94–3.18 Å, 2 Si at 3.50–3.57 Å, 9 Ca at 3.87–4.39 Å
Ca ×1 at 0.5115 0.7402 0.4359; neighbours 6 As at 2.94–3.09 Å, 2 Si at 3.40–3.53 Å, 7 Ca at 3.86–4.39 Å
Ca ×1 at 0.9883 0.2525 0.9406; neighbours 6 As at 2.96–3.13 Å, 2 Si at 3.38–3.51 Å, 8 Ca at 3.89–4.26 Å
Ca ×1 at 0.4906 0.2565 0.5587; neighbours 6 As at 2.95–3.12 Å, 2 Si at 3.34–3.52 Å, 8 Ca at 3.88–4.27 Å
Ca ×1 at 0.0133 0.7385 0.0625; neighbours 6 As at 2.97–3.17 Å, 2 Si at 3.38–3.53 Å, 8 Ca at 3.87–4.25 Å
Ca ×1 at 0.4889 0.2148 0.8160; neighbours 6 As at 2.93–3.09 Å, 1 Si at 3.49 Å, 6 Ca at 4.07–4.32 Å
Ca ×1 at 0.9902 0.2164 0.6832; neighbours 6 As at 2.94–3.08 Å, 1 Si at 3.49 Å, 7 Ca at 4.07–4.39 Å
Ca ×1 at 0.5120 0.7782 0.1858; neighbours 6 As at 2.93–3.12 Å, 1 Si at 3.41 Å, 6 Ca at 4.05–4.39 Å
Si ×1 at 0.0302 0.7846 0.8708; neighbours 1 Si at 2.32 Å, 3 As at 2.32–2.41 Å, 3 Ca at 3.38–3.51 Å
Si ×1 at 0.4596 0.2185 0.3694; neighbours 1 Si at 2.32 Å, 3 As at 2.32–2.47 Å, 3 Ca at 3.34–3.53 Å
Si ×1 at 0.9733 0.2087 0.1322; neighbours 1 Si at 2.31 Å, 3 As at 2.32–2.43 Å, 3 Ca at 3.38–3.53 Å
Si ×1 at 0.5311 0.7857 0.6286; neighbours 1 Si at 2.32 Å, 3 As at 2.32–2.40 Å, 3 Ca at 3.40–3.52 Å
Si ×1 at 0.0748 0.3240 0.2417; neighbours 1 Si at 2.31 Å, 3 As at 2.36–2.38 Å, 1 Ca at 3.55 Å
Si ×1 at 0.4224 0.6827 0.7404; neighbours 1 Si at 2.32 Å, 3 As at 2.36–2.38 Å, 1 Ca at 3.49 Å
Si ×1 at 0.9226 0.6828 0.7590; neighbours 1 Si at 2.32 Å, 3 As at 2.37–2.39 Å, 1 Ca at 3.49 Å
Si ×1 at 0.5750 0.3209 0.2592; neighbours 1 Si at 2.32 Å, 3 As at 2.37–2.40 Å, 2 Ca at 3.41–3.57 Å
Si ×1 at 0.0011 0.8329 0.3197; neighbours 3 As at 2.56–2.76 Å
As ×1 at 0.7886 0.0286 0.1967; neighbours 3 Si at 2.37–2.71 Å, 3 Ca at 3.12–3.18 Å
As ×1 at 0.7247 0.9614 0.6854; neighbours 2 Si at 2.37–2.40 Å, 4 Ca at 3.02–3.10 Å
As ×1 at 0.2237 0.9607 0.8130; neighbours 2 Si at 2.36–2.41 Å, 4 Ca at 3.01–3.11 Å
As ×1 at 0.2656 0.0331 0.3116; neighbours 3 Si at 2.38–2.76 Å, 3 Ca at 2.99–3.09 Å
As ×1 at 0.7579 0.9995 0.4288; neighbours 2 Si at 2.37–2.56 Å, 4 Ca at 2.98–3.10 Å
As ×1 at 0.7515 0.9891 0.9398; neighbours 1 Si at 2.32 Å, 5 Ca at 2.93–3.01 Å
As ×1 at 0.2561 0.9929 0.5589; neighbours 1 Si at 2.32 Å, 5 Ca at 2.94–3.00 Å
As ×1 at 0.2499 0.0034 0.0623; neighbours 1 Si at 2.32 Å, 5 Ca at 2.93–2.99 Å
As ×1 at 0.7680 0.5107 0.3043; neighbours 2 Si at 2.36–2.40 Å, 3 Ca at 2.96–3.04 Å
As ×1 at 0.7311 0.4925 0.8032; neighbours 2 Si at 2.38 Å, 4 Ca at 3.01–3.13 Å
As ×1 at 0.2320 0.4932 0.6959; neighbours 2 Si at 2.38 Å, 4 Ca at 3.01–3.12 Å
As ×1 at 0.2674 0.5080 0.1969; neighbours 2 Si at 2.36 Å, 3 Ca at 3.05 Å
As ×1 at 0.2502 0.5046 0.4305; neighbours 1 Si at 2.32 Å, 4 Ca at 2.93–2.99 Å
As ×1 at 0.2443 0.4968 0.9319; neighbours 1 Si at 2.33 Å, 5 Ca at 2.95–3.01 Å
As ×1 at 0.7458 0.4996 0.5671; neighbours 1 Si at 2.33 Å, 5 Ca at 2.95–2.99 Å
As ×1 at 0.7557 0.4935 0.0694; neighbours 1 Si at 2.34 Å, 5 Ca at 2.94–2.99 Å
Volume 834.0 Å³ per formula unit, formation energy −0.814 eV/atom

### Ca5Sn2As6
Space group Pbam (No. 55), 26 atoms in the conventional cell
Cell: a = 11.718 Å, b = 13.665 Å, c = 4.109 Å
Ca ×4 at 0.1231 0.7382 0.5000; neighbours 6 As at 2.94–3.05 Å, 2 Sn at 3.50 Å, 5 Ca at 3.56–4.11 Å
Ca ×2 at 0.5000 0.0000 0.5000; neighbours 6 As at 3.07–3.11 Å, 4 Ca at 3.56–4.11 Å, 4 Sn at 3.57 Å
Ca ×4 at 0.3731 0.5669 0.5000; neighbours 7 As at 3.11–3.32 Å, 5 Ca at 3.49–4.11 Å, 2 Sn at 3.63 Å
Sn ×4 at 0.7834 0.6063 0.0000; neighbours 4 As at 2.57–2.64 Å, 6 Ca at 3.50–3.63 Å
As ×4 at 0.8727 0.6999 0.5000; neighbours 2 Sn at 2.64 Å, 4 Ca at 2.98–3.19 Å
As ×4 at 0.3292 0.0801 0.0000; neighbours 1 Sn at 2.60 Å, 6 Ca at 3.03–3.14 Å
As ×4 at 0.0642 0.8835 0.0000; neighbours 1 Sn at 2.57 Å, 6 Ca at 2.94–3.32 Å
Volume 329.0 Å³ per formula unit, formation energy −0.991 eV/atom

### Ca21Zn4As18
Space group C2/m (No. 12), 172 atoms in the conventional cell
Cell: a = 16.301 Å, b = 15.545 Å, c = 16.087 Å, β = 92.18 °
Ca ×8 at 0.5819 0.3458 0.3504; neighbours 6 As at 2.87–3.14 Å, 7 Ca at 3.32–4.23 Å, 2 Zn at 3.49–3.59 Å
Ca ×8 at 0.5849 0.3367 0.1441; neighbours 6 As at 2.94–3.24 Å, 2 Zn at 3.06–3.43 Å, 7 Ca at 3.32–3.98 Å
Ca ×8 at 0.6097 0.3801 0.5775; neighbours 6 As at 2.90–3.55 Å, 9 Ca at 3.41–4.28 Å, 1 Zn at 3.49 Å
Ca ×8 at 0.6181 0.1260 0.0561; neighbours 7 As at 2.89–3.66 Å, 10 Ca at 3.55–4.21 Å
Ca ×8 at 0.6582 0.1614 0.4367; neighbours 6 As at 2.95–3.16 Å, 8 Ca at 3.40–4.18 Å
Ca ×8 at 0.7538 0.1789 0.2434; neighbours 6 As at 2.85–3.49 Å, 2 Zn at 3.13–3.20 Å, 8 Ca at 3.54–4.23 Å
Ca ×8 at 0.8651 0.1319 0.0591; neighbours 6 As at 3.01–3.37 Å, 8 Ca at 3.44–4.21 Å, 1 Zn at 3.65 Å
Ca ×8 at 0.4301 0.8336 0.1576; neighbours 6 As at 2.88–3.30 Å, 1 Zn at 3.23 Å, 8 Ca at 3.55–4.05 Å
Ca ×8 at 0.4462 0.8745 0.3815; neighbours 6 As at 2.88–3.14 Å, 9 Ca at 3.48–4.14 Å, 1 Zn at 3.56 Å
Ca ×4 at 0.2505 0.0000 0.4191; neighbours 7 As at 3.07–3.39 Å, 2 Zn at 3.26 Å, 8 Ca at 3.69–3.96 Å
Ca ×4 at 0.2628 0.0000 0.0939; neighbours 7 As at 3.02–3.41 Å, 2 Zn at 3.10 Å, 8 Ca at 3.71–3.96 Å
Ca ×4 at 0.5975 0.0000 0.2570; neighbours 7 As at 2.84–3.62 Å, 10 Ca at 3.78–4.05 Å
Zn ×8 at 0.2648 0.8846 0.2511; neighbours 4 As at 2.54–2.68 Å, 7 Ca at 3.10–3.56 Å
Zn ×4 at 0.9999 0.0000 0.7963; neighbours 4 As at 2.53–2.58 Å, 1 Zn at 2.69 Å, 4 Ca at 3.06–3.59 Å
Zn ×4 at 0.1585 0.0000 0.7558; neighbours 4 As at 2.58 Å, 1 Zn at 2.69 Å, 6 Ca at 3.13–3.65 Å
As ×4 at 0.0453 0.0000 0.4396; neighbours 1 As at 2.48 Å, 7 Ca at 2.87–3.37 Å
As ×4 at 0.0555 0.0000 0.0553; neighbours 1 As at 2.49 Å, 1 Zn at 2.58 Å, 5 Ca at 2.94–3.41 Å
As ×4 at 0.4306 0.0000 0.5321; neighbours 1 As at 2.52 Å, 8 Ca at 2.95–3.44 Å
As ×4 at 0.4667 0.0000 0.0704; neighbours 1 As at 2.55 Å, 8 Ca at 3.01–3.62 Å
As ×8 at 0.5802 0.1818 0.2568; neighbours 8 Ca at 2.84–3.42 Å
As ×8 at 0.2578 0.8058 0.1027; neighbours 1 Zn at 2.68 Å, 8 Ca at 2.94–3.66 Å
As ×8 at 0.2676 0.8059 0.3894; neighbours 1 Zn at 2.54 Å, 7 Ca at 2.98–3.55 Å
As ×8 at 0.4284 0.6388 0.2390; neighbours 2 Zn at 2.53–2.58 Å, 6 Ca at 2.92–3.30 Å
As ×4 at 0.1504 0.0000 0.2523; neighbours 3 Zn at 2.54–2.59 Å, 6 Ca at 3.09–3.24 Å
As ×4 at 0.2461 0.0000 0.6251; neighbours 1 Zn at 2.59 Å, 8 Ca at 2.98–3.49 Å
As ×4 at 0.3795 0.0000 0.2585; neighbours 2 Zn at 2.59 Å, 7 Ca at 2.96–3.55 Å
As ×4 at 0.7405 0.0000 0.1159; neighbours 1 Zn at 2.59 Å, 8 Ca at 2.93–3.46 Å
As ×4 at 0.5000 0.2546 0.5000; neighbours 8 Ca at 2.88–3.16 Å
As ×4 at 0.5000 0.2540 0.0000; neighbours 8 Ca at 2.89–3.13 Å
Volume 1018.4 Å³ per formula unit, formation energy −1.215 eV/atom

# Crystal structures (±1.2 kcal/mol per atom)

Cd3As2
Space group P4_2/nmc (No. 137), 40 atoms in the conventional cell, origin choice 2
Cell: a = 8.959 Å, c = 12.587 Å
Cd ×8 at 0.7500 0.4934 0.3963
Cd ×8 at 0.4658 0.2500 0.3690
Cd ×8 at 0.5308 0.2500 0.6460
As ×8 at 0.5063 0.0063 0.2500
As ×4 at 0.2500 0.2500 0.5094
As ×4 at 0.7500 0.2500 0.5065
Volume 126.3 Å³ per formula unit, formation energy −15 kcal/mol

Cd3As2
Space group P4_2/nbc (No. 133), 160 atoms in the conventional cell, origin choice 2
Cell: a = 12.620 Å, c = 25.350 Å
Cd ×16 at 0.3597 0.1428 0.4463
Cd ×16 at 0.6275 0.1065 0.4386
Cd ×16 at 0.6071 0.3669 0.4280
Cd ×16 at 0.1103 0.1288 0.3221
Cd ×16 at 0.6409 0.1428 0.3034
Cd ×16 at 0.1322 0.3963 0.3116
As ×8 at 0.2500 0.7500 0.3762
As ×8 at 0.2500 0.2500 0.3738
As ×8 at 0.2500 0.9943 0.0000
As ×8 at 0.2500 0.0021 0.5000
As ×16 at 0.0023 0.2419 0.2530
As ×16 at 0.9984 0.9895 0.3750
Volume 126.2 Å³ per formula unit, formation energy −15 kcal/mol

Cd3As
Space group I4/mmm (No. 139), 8 atoms in the conventional cell
Cell: a = 4.303 Å, c = 9.010 Å
Cd ×4 at 0.5000 0.0000 0.7500
Cd ×2 at 0.5000 0.5000 0.0000
As ×2 at 0.5000 0.5000 0.5000
Volume 83.4 Å³ per formula unit, formation energy 10 kcal/mol